# Relaxed crystal structures (computed, ±5 kJ/mol per atom)

CoCrCl3
Space group C2 (No. 5), 20 atoms in the conventional cell
Cell: a = 11.152 Å, b = 5.435 Å, c = 6.948 Å, β = 109.07 °
Cr ×4 at 0.1668 0.0558 0.5899
Co ×4 at 0.3290 0.5127 0.9143
Cl ×4 at 0.1761 0.5609 0.0858
Cl ×4 at 0.3230 0.0591 0.4217
Cl ×4 at 0.9993 0.0614 0.7430
Volume 99.5 Å³ per formula unit, formation energy -436 kJ/mol

CoCrH15N5ClO8
Space group Cmc2_1 (No. 36), 124 atoms in the conventional cell
Cell: a = 8.487 Å, b = 12.220 Å, c = 9.999 Å
Cr ×4 at 0.5000 0.1484 0.5138
Co ×4 at 0.5000 0.8775 0.4992
H ×4 at 0.5000 0.7364 0.3206
H ×8 at 0.5968 0.6876 0.4480
H ×8 at 0.2639 0.7752 0.5930
H ×8 at 0.2594 0.9049 0.6317
H ×8 at 0.3683 0.8207 0.7187
H ×8 at 0.3715 0.9288 0.2769
H ×8 at 0.2873 0.9937 0.4011
H ×8 at 0.2437 0.8650 0.3707
N ×4 at 0.5000 0.7326 0.4228
N ×8 at 0.3324 0.8389 0.6239
N ×8 at 0.3340 0.9201 0.3733
Cl ×4 at 0.5000 0.5509 0.6910
O ×4 at 0.5000 0.0200 0.5808
O ×8 at 0.6578 0.1665 0.4216
O ×4 at 0.5000 0.2339 0.6387
O ×4 at 0.5000 0.4606 0.7822
O ×4 at 0.5000 0.6523 0.7650
O ×8 at 0.1390 0.0469 0.6078
Volume 259.2 Å³ per formula unit, formation energy -1836 kJ/mol

CoCr2H20N6ClO8
Space group P2_1/c (No. 14), 152 atoms in the conventional cell
Cell: a = 9.957 Å, b = 9.187 Å, c = 16.095 Å, β = 113.38 °
Cr ×4 at 0.5892 0.9262 0.7412
Cr ×4 at 0.7377 0.7367 0.9197
Co ×4 at 0.7918 0.2558 0.5619
H ×4 at 0.9124 0.5028 0.6237
H ×4 at 0.0213 0.4035 0.5938
H ×4 at 0.0036 0.3691 0.6892
H ×4 at 0.9485 0.2809 0.4689
H ×4 at 0.7750 0.2974 0.4022
H ×4 at 0.8436 0.1366 0.4382
H ×4 at 0.9891 0.1278 0.6893
H ×4 at 0.0045 0.0835 0.5948
H ×4 at 0.8858 0.0003 0.6245
H ×4 at 0.6899 0.3632 0.6706
H ×4 at 0.8253 0.2531 0.7252
H ×4 at 0.6639 0.1858 0.6641
H ×4 at 0.6549 0.0195 0.5368
H ×4 at 0.6211 0.0946 0.4376
H ×4 at 0.5394 0.1540 0.5023
H ×4 at 0.7105 0.4878 0.4788
H ×4 at 0.6270 0.4676 0.5473
H ×4 at 0.5647 0.3843 0.4486
H ×4 at 0.7213 0.6560 0.6545
H ×4 at 0.6268 0.6076 0.7047
N ×4 at 0.9471 0.3982 0.6229
N ×4 at 0.8463 0.2427 0.4573
N ×4 at 0.9304 0.1000 0.6231
N ×4 at 0.7356 0.2659 0.6658
N ×4 at 0.6360 0.1159 0.5029
N ×4 at 0.6577 0.4136 0.5024
Cl ×4 at 0.0644 0.2482 0.8271
O ×4 at 0.6743 0.7625 0.8014
O ×4 at 0.6450 0.9514 0.6605
O ×4 at 0.6361 0.0618 0.8107
O ×4 at 0.4134 0.9058 0.6990
O ×4 at 0.8458 0.8734 0.9666
O ×4 at 0.8295 0.5859 0.9454
O ×4 at 0.6013 0.7352 0.9502
O ×4 at 0.6416 0.5902 0.6495
Volume 337.8 Å³ per formula unit, formation energy -2948 kJ/mol

CsCoH18N6Cl4O8
Space group P1 (No. 1), 38 atoms in the conventional cell
Cell: a = 6.994 Å, b = 8.480 Å, c = 9.429 Å, α = 67.62 °, β = 68.51 °, γ = 71.37 °
Cs ×1 at 0.5069 0.5139 0.4708
Co ×1 at 0.9369 0.9077 0.2146
H ×1 at 0.9887 0.1746 0.2407
H ×1 at 0.5406 0.0359 0.2766
H ×1 at 0.2177 0.6803 0.1111
H ×1 at 0.0105 0.6982 0.0637
H ×1 at 0.1922 0.1113 0.1024
H ×1 at 0.5984 0.8733 0.1989
H ×1 at 0.7723 0.4623 0.9575
H ×1 at 0.9043 0.2540 0.0085
H ×1 at 0.7081 0.3130 0.9176
H ×1 at 0.9366 0.3733 0.8139
H ×1 at 0.5201 0.8242 0.7956
H ×1 at 0.8080 0.8512 0.8775
H ×1 at 0.9622 0.9470 0.8960
H ×1 at 0.2661 0.8638 0.8985
H ×1 at 0.4100 0.0256 0.8098
H ×1 at 0.7518 0.0687 0.8246
H ×1 at 0.9667 0.9650 0.7109
H ×1 at 0.3509 0.9539 0.6914
N ×1 at 0.0389 0.1061 0.1611
N ×1 at 0.6555 0.9400 0.2385
N ×1 at 0.1003 0.7704 0.0666
N ×1 at 0.8309 0.3496 0.9239
N ×1 at 0.8743 0.9600 0.8245
N ×1 at 0.3868 0.9185 0.7965
Cl ×1 at 0.1616 0.2312 0.4760
Cl ×1 at 0.4698 0.2454 0.8519
Cl ×1 at 0.6322 0.6685 0.0601
Cl ×1 at 0.9002 0.7310 0.5705
O ×1 at 0.1364 0.2821 0.6130
O ×1 at 0.8131 0.9129 0.5525
O ×1 at 0.7346 0.6359 0.6395
O ×1 at 0.0417 0.6637 0.6679
O ×1 at 0.9706 0.2959 0.4297
O ×1 at 0.3327 0.2954 0.3471
O ×1 at 0.2098 0.0414 0.5219
O ×1 at 0.0199 0.7085 0.4122
Volume 470.5 Å³ per formula unit, formation energy -1436 kJ/mol